# Crystal structures (calculated, from a machine-learned potential, ±5 kJ/mol per atom)

### SmIn2Cl5
Space group Pnma (No. 62), 32 atoms in the conventional cell
Cell: a = 12.616 Å, b = 8.668 Å, c = 8.023 Å
Sm ×4 at 0.9946 0.2500 0.9257; neighbours 7 Cl at 2.70–2.80 Å
In ×8 at 0.6698 0.5090 0.9375; neighbours 7 Cl at 3.15–3.41 Å
Cl ×4 at 0.8126 0.2500 0.1029; neighbours 1 Sm at 2.70 Å, 4 In at 3.17–3.41 Å
Cl ×8 at 0.9305 0.5457 0.8307; neighbours 2 Sm at 2.79 Å, 1 In at 3.41 Å
Cl ×4 at 0.9941 0.2500 0.5820; neighbours 1 Sm at 2.76 Å, 4 In at 3.16 Å
Cl ×4 at 0.7045 0.2500 0.6547; neighbours 1 Sm at 2.73 Å, 4 In at 3.15–3.22 Å
Volume 219.3 Å³ per formula unit, formation energy -1405 kJ/mol

### Na2NiCPO7
Space group P1 (No. 1), 48 atoms in the conventional cell
Cell: a = 4.985 Å, b = 10.813 Å, c = 10.919 Å, α = 73.27 °, β = 88.87 °, γ = 89.13 °
Na ×1 at 0.2440 0.1320 0.1141; neighbours 7 O at 2.28–2.83 Å
Na ×1 at 0.7540 0.3498 0.3806; neighbours 7 O at 2.23–2.72 Å
Na ×1 at 0.7650 0.6351 0.1155; neighbours 7 O at 2.26–2.82 Å
Na ×1 at 0.2157 0.3092 0.6015; neighbours 7 O at 2.29–3.04 Å
Na ×1 at 0.2402 0.6356 0.6208; neighbours 7 O at 2.29–2.71 Å
Na ×1 at 0.2391 0.3726 0.8873; neighbours 7 O at 2.29–2.76 Å
Na ×1 at 0.2433 0.8667 0.3902; neighbours 7 O at 2.29–2.84 Å
Na ×1 at 0.7619 0.8778 0.8830; neighbours 7 O at 2.27–2.82 Å
Ni ×1 at 0.7846 0.0462 0.2981; neighbours 6 O at 1.88–2.14 Å
Ni ×1 at 0.2204 0.4518 0.2007; neighbours 6 O at 1.87–2.04 Å
Ni ×1 at 0.7721 0.5550 0.8023; neighbours 6 O at 1.88–2.32 Å
Ni ×1 at 0.2129 0.9574 0.7006; neighbours 6 O at 1.89–2.07 Å
P ×1 at 0.7114 0.3396 0.0828; neighbours 4 O at 1.52–1.56 Å
P ×1 at 0.2866 0.1627 0.4110; neighbours 4 O at 1.51–1.55 Å
P ×1 at 0.7107 0.8347 0.5935; neighbours 4 O at 1.51–1.56 Å
P ×1 at 0.2916 0.6691 0.9154; neighbours 4 O at 1.52–1.58 Å
C ×1 at 0.2911 0.0893 0.8324; neighbours 3 O at 1.23–1.30 Å
C ×1 at 0.2900 0.5843 0.3349; neighbours 3 O at 1.23–1.31 Å
C ×1 at 0.7149 0.9133 0.1680; neighbours 3 O at 1.22–1.31 Å
C ×1 at 0.7097 0.4141 0.6607; neighbours 3 O at 1.25–1.32 Å
O ×1 at 0.7906 0.1976 0.1211; neighbours 1 P at 1.52 Å, 1 Ni at 2.14 Å, 2 Na at 2.37–2.83 Å
O ×1 at 0.1366 0.0899 0.3319; neighbours 1 P at 1.54 Å, 1 Ni at 1.89 Å, 2 Na at 2.34–2.37 Å
O ×1 at 0.4027 0.3528 0.1044; neighbours 1 P at 1.56 Å, 1 Ni at 1.91 Å, 2 Na at 2.47–2.50 Å
O ×1 at 0.5895 0.1471 0.3835; neighbours 1 P at 1.55 Å, 1 Ni at 1.88 Å, 1 Na at 2.34 Å
O ×1 at 0.8549 0.4144 0.1613; neighbours 1 P at 1.53 Å, 1 Ni at 1.96 Å, 2 Na at 2.33 Å
O ×1 at 0.2210 0.6178 0.0574; neighbours 1 P at 1.52 Å, 1 Ni at 2.01 Å, 2 Na at 2.37–2.82 Å
O ×1 at 0.2167 0.1173 0.5517; neighbours 1 P at 1.51 Å, 1 Ni at 2.00 Å, 1 Na at 2.29 Å
O ×1 at 0.2202 0.3083 0.3698; neighbours 1 P at 1.54 Å, 1 Ni at 2.04 Å, 3 Na at 2.37–2.72 Å
O ×1 at 0.4854 0.5341 0.2849; neighbours 1 C at 1.29 Å, 1 Ni at 1.98 Å, 2 Na at 2.31–2.37 Å
O ×1 at 0.4782 0.0391 0.7774; neighbours 1 C at 1.29 Å, 1 Ni at 1.93 Å, 1 Na at 2.28 Å
O ×1 at 0.0569 0.0588 0.7989; neighbours 1 C at 1.30 Å, 1 Ni at 1.89 Å, 2 Na at 2.42–3.04 Å
O ×1 at 0.0601 0.5498 0.2986; neighbours 1 C at 1.31 Å, 1 Ni at 1.87 Å, 2 Na at 2.45–2.60 Å
O ×1 at 0.7340 0.3474 0.5852; neighbours 1 C at 1.25 Å, 3 Na at 2.23–2.62 Å
O ×1 at 0.6805 0.8458 0.0973; neighbours 1 C at 1.22 Å, 2 Na at 2.26–2.29 Å
O ×1 at 0.3242 0.1599 0.9015; neighbours 1 C at 1.23 Å, 2 Na at 2.28 Å
O ×1 at 0.3086 0.6520 0.4072; neighbours 1 C at 1.23 Å, 2 Na at 2.29 Å
O ×1 at 0.9475 0.9455 0.2021; neighbours 1 C at 1.31 Å, 1 Ni at 1.88 Å, 2 Na at 2.47–2.49 Å
O ×1 at 0.9266 0.4542 0.7046; neighbours 1 C at 1.32 Å, 1 Ni at 1.88 Å, 3 Na at 2.48–2.59 Å
O ×1 at 0.4880 0.4482 0.7018; neighbours 1 C at 1.27 Å, 3 Na at 2.30–2.52 Å, 1 Ni at 2.32 Å
O ×1 at 0.5246 0.9658 0.2213; neighbours 1 C at 1.31 Å, 1 Ni at 1.91 Å, 2 Na at 2.31 Å
O ×1 at 0.7732 0.3954 0.9384; neighbours 1 P at 1.54 Å, 1 Ni at 1.93 Å, 2 Na at 2.40–2.76 Å
O ×1 at 0.7927 0.8759 0.4524; neighbours 1 P at 1.52 Å, 1 Ni at 2.11 Å, 2 Na at 2.34–2.84 Å
O ×1 at 0.7651 0.6859 0.6416; neighbours 1 P at 1.56 Å, 1 Ni at 1.91 Å, 2 Na at 2.44–2.71 Å
O ×1 at 0.1583 0.5914 0.8365; neighbours 1 P at 1.53 Å, 1 Ni at 2.03 Å, 2 Na at 2.29 Å
O ×1 at 0.4030 0.8550 0.6066; neighbours 1 P at 1.56 Å, 1 Ni at 1.94 Å, 2 Na at 2.48 Å
O ×1 at 0.6054 0.6536 0.8990; neighbours 1 P at 1.58 Å, 1 Ni at 1.88 Å, 2 Na at 2.46–2.51 Å
O ×1 at 0.8603 0.9042 0.6730; neighbours 1 P at 1.51 Å, 1 Ni at 1.91 Å, 1 Na at 2.27 Å
O ×1 at 0.2201 0.8116 0.8719; neighbours 1 P at 1.52 Å, 1 Ni at 2.07 Å, 2 Na at 2.39–2.82 Å
Volume 140.9 Å³ per formula unit, formation energy -2249 kJ/mol

### MgTiWP3O12
Space group Cc (No. 9), 72 atoms in the conventional cell
Cell: a = 14.640 Å, b = 8.655 Å, c = 8.490 Å, β = 124.22 °
Mg ×4 at 0.7461 0.2489 0.0028; neighbours 6 O at 2.11–2.23 Å
Ti ×4 at 0.6070 0.2496 0.1442; neighbours 6 O at 1.96–2.08 Å
P ×4 at 0.5015 0.0461 0.7490; neighbours 4 O at 1.50–1.56 Å
P ×4 at 0.1498 0.1001 0.0453; neighbours 4 O at 1.50–1.56 Å
P ×4 at 0.3527 0.6019 0.4528; neighbours 4 O at 1.50–1.56 Å
W ×4 at 0.3922 0.2508 0.3587; neighbours 6 O at 1.97–2.06 Å
O ×4 at 0.4408 0.0512 0.3108; neighbours 1 P at 1.52 Å, 1 W at 1.99 Å
O ×4 at 0.5375 0.3542 0.5035; neighbours 1 P at 1.53 Å, 1 W at 1.97 Å
O ×4 at 0.5909 0.1503 0.9068; neighbours 1 P at 1.53 Å, 1 Ti at 2.08 Å, 1 Mg at 2.11 Å
O ×4 at 0.3392 0.3462 0.1109; neighbours 1 P at 1.53 Å, 1 W at 1.97 Å
O ×4 at 0.4092 0.1538 0.5918; neighbours 1 P at 1.56 Å, 1 W at 2.03 Å, 1 Mg at 2.23 Å
O ×4 at 0.1677 0.9249 0.0597; neighbours 1 P at 1.53 Å, 1 Ti at 2.08 Å, 1 Mg at 2.12 Å
O ×4 at 0.2339 0.1726 0.2447; neighbours 1 P at 1.56 Å, 1 W at 2.06 Å, 1 Mg at 2.20 Å
O ×4 at 0.1649 0.8406 0.3949; neighbours 1 P at 1.50 Å, 1 Ti at 1.96 Å
O ×4 at 0.3310 0.4248 0.4404; neighbours 1 P at 1.56 Å, 1 W at 2.06 Å, 1 Mg at 2.20 Å
O ×4 at 0.4652 0.3593 0.9991; neighbours 1 P at 1.50 Å, 1 Ti at 1.96 Å
O ×4 at 0.2671 0.6737 0.2591; neighbours 1 P at 1.53 Å, 1 Ti at 2.08 Å, 1 Mg at 2.12 Å
O ×4 at 0.0552 0.5505 0.1755; neighbours 1 P at 1.50 Å, 1 Ti at 1.96 Å
Volume 222.4 Å³ per formula unit, formation energy -4507 kJ/mol

### PbBi2Te4
Space group R3m (No. 160), 21 atoms in the conventional cell
Cell: a = 4.409 Å, c = 41.890 Å
Bi ×3 at 0.6667 0.3333 0.7625; neighbours 6 Te at 3.06–3.30 Å
Bi ×3 at 0.0000 0.0000 0.9998; neighbours 6 Te at 3.09–3.19 Å
Te ×3 at 0.0000 0.0000 0.8626; neighbours 3 Pb at 3.02 Å
Te ×3 at 0.3333 0.6667 0.8028; neighbours 3 Bi at 3.06 Å
Te ×3 at 0.0000 0.0000 0.7124; neighbours 6 Bi at 3.19–3.30 Å
Te ×3 at 0.3333 0.6667 0.9578; neighbours 3 Bi at 3.09 Å, 3 Pb at 3.47 Å
Pb ×3 at 0.6667 0.3333 0.9016; neighbours 6 Te at 3.02–3.47 Å
Volume 235.0 Å³ per formula unit, formation energy -140 kJ/mol

### Tl4MgV2O7
Space group C2 (No. 5), 28 atoms in the conventional cell
Cell: a = 10.325 Å, b = 6.328 Å, c = 8.165 Å, β = 96.69 °
Mg ×2 at 0.5000 0.6537 0.0000; neighbours 4 O at 1.99–2.03 Å
Tl ×4 at 0.6582 0.0936 0.0809; neighbours 3 O at 2.46–2.60 Å
Tl ×4 at 0.6992 0.9559 0.6177; neighbours 3 O at 2.42–2.57 Å
V ×4 at 0.9560 0.9608 0.2833; neighbours 4 O at 1.70–1.85 Å
O ×4 at 0.6364 0.2481 0.7833; neighbours 1 V at 1.70 Å, 2 Tl at 2.42–2.60 Å
O ×4 at 0.9009 0.9616 0.8301; neighbours 1 V at 1.83 Å, 1 Mg at 2.03 Å, 2 Tl at 2.54 Å
O ×4 at 0.6163 0.6974 0.8247; neighbours 1 V at 1.85 Å, 1 Mg at 1.99 Å, 2 Tl at 2.46–2.57 Å
O ×2 at 0.5000 0.5113 0.5000; neighbours 2 V at 1.80 Å
Volume 264.9 Å³ per formula unit, formation energy -2247 kJ/mol

### Co3SnC
Space group Pm-3m (No. 221), 5 atoms in the conventional cell
Cell: a = 3.832 Å
Co ×3 at 0.5000 0.0000 0.0000; neighbours 2 C at 1.92 Å, 4 Sn at 2.71 Å, 8 Co at 2.71 Å
Sn ×1 at 0.5000 0.5000 0.5000; neighbours 12 Co at 2.71 Å
C ×1 at 0.0000 0.0000 0.0000; neighbours 6 Co at 1.92 Å
Volume 56.3 Å³ per formula unit, formation energy -9 kJ/mol